Relaxed crystal structures (computed, from a machine-learned potential, ±1.2 kcal/mol per atom)

### CaLaAu2
Space group Fm-3m (No. 225), 16 atoms in the conventional cell
Cell: a = 7.333 Å
Ca ×4 at 0.5000 0.5000 0.0000; neighbours 8 Au at 3.18 Å, 6 La at 3.67 Å
La ×4 at 0.0000 0.0000 0.5000; neighbours 8 Au at 3.18 Å, 6 Ca at 3.67 Å
Au ×8 at 0.7500 0.7500 0.2500; neighbours 4 La at 3.18 Å, 4 Ca at 3.18 Å
Volume 98.6 Å³ per formula unit, formation energy -66 kcal/mol
Same arrangement of atoms: PmPrTl2, Be2PtCd, Be2CoPt, EuAu2Bi

---

### CuPb2Br2O2
Space group P1 (No. 1), 28 atoms in the conventional cell
Cell: a = 7.976 Å, b = 8.058 Å, c = 10.390 Å, α = 111.06 °, β = 92.59 °, γ = 90.51 °
Cu ×1 at 0.0390 0.7316 0.6205; neighbours 4 Br at 2.35–2.75 Å
Cu ×1 at 0.3279 0.0327 0.4647; neighbours 3 Br at 2.35–2.38 Å
Cu ×1 at 0.5837 0.8102 0.4590; neighbours 3 Br at 2.36–2.50 Å
Cu ×1 at 0.2445 0.3844 0.4093; neighbours 4 Br at 2.48–2.57 Å
Pb ×1 at 0.5425 0.3476 0.9142; neighbours 4 O at 2.12–2.14 Å, 2 Br at 2.57–3.62 Å
Pb ×1 at 0.5349 0.8083 0.8594; neighbours 4 O at 2.39–2.45 Å, 4 Br at 3.35–3.65 Å
Pb ×1 at 0.0260 0.3133 0.8545; neighbours 4 O at 2.40–2.43 Å, 4 Br at 3.34–3.71 Å
Pb ×1 at 0.0340 0.8335 0.8977; neighbours 4 O at 2.14–2.16 Å, 3 Br at 3.14–3.70 Å
Pb ×1 at 0.8020 0.1875 0.1236; neighbours 4 O at 2.33–2.40 Å, 4 Br at 3.48–3.76 Å
Pb ×1 at 0.8070 0.6958 0.1282; neighbours 4 O at 2.36 Å, 2 Br at 3.36 Å
Pb ×1 at 0.2993 0.1811 0.1102; neighbours 4 O at 2.32–2.41 Å, 3 Br at 3.41–3.75 Å
Pb ×1 at 0.2932 0.6873 0.1220; neighbours 4 O at 2.33–2.41 Å, 2 Br at 3.48–3.64 Å
Br ×1 at 0.6206 0.3399 0.6750; neighbours 3 Pb at 2.57–3.71 Å
Br ×1 at 0.8029 0.9113 0.6527; neighbours 2 Cu at 2.35–2.50 Å, 3 Pb at 3.32–3.57 Å
Br ×1 at 0.2083 0.5225 0.6705; neighbours 2 Cu at 2.35–2.57 Å, 3 Pb at 3.14–3.48 Å
Br ×1 at 0.2925 0.9833 0.6715; neighbours 2 Cu at 2.35–2.75 Å, 4 Pb at 3.35–3.70 Å
Br ×1 at 0.0812 0.1024 0.3583; neighbours 2 Cu at 2.38–2.48 Å, 2 Pb at 3.41–3.48 Å
Br ×1 at 0.0345 0.5909 0.3672; neighbours 2 Cu at 2.46–2.50 Å, 3 Pb at 3.36–3.74 Å
Br ×1 at 0.5720 0.0133 0.3382; neighbours 2 Cu at 2.37–2.39 Å, 4 Pb at 3.36–3.75 Å
Br ×1 at 0.5211 0.5017 0.3756; neighbours 2 Cu at 2.36–2.48 Å, 2 Pb at 3.43–3.76 Å
O ×1 at 0.5459 0.1285 0.9823; neighbours 4 Pb at 2.12–2.43 Å
O ×1 at 0.5425 0.6311 0.0076; neighbours 4 Pb at 2.14–2.45 Å
O ×1 at 0.0405 0.1203 0.9862; neighbours 4 Pb at 2.16–2.41 Å
O ×1 at 0.0365 0.6285 0.9838; neighbours 4 Pb at 2.14–2.41 Å
O ×1 at 0.7926 0.3847 0.0054; neighbours 4 Pb at 2.14–2.43 Å
O ×1 at 0.7960 0.8762 0.9910; neighbours 4 Pb at 2.14–2.39 Å
O ×1 at 0.2930 0.3758 0.9807; neighbours 4 Pb at 2.12–2.41 Å
O ×1 at 0.2860 0.8763 0.9908; neighbours 4 Pb at 2.16–2.41 Å
Volume 155.6 Å³ per formula unit, formation energy -139 kcal/mol

---

### Li2VO2F
Space group Pmmn (No. 59), 12 atoms in the conventional cell, origin choice 2
Cell: a = 2.884 Å, b = 4.087 Å, c = 8.736 Å
Li ×2 at 0.7500 0.7500 0.5823; neighbours 4 F at 2.01–2.04 Å, 2 O at 2.09 Å
Li ×2 at 0.7500 0.7500 0.2714; neighbours 2 F at 1.95 Å, 4 O at 2.06–2.26 Å
V ×2 at 0.2500 0.2500 0.0942; neighbours 6 O at 1.95–2.05 Å
O ×2 at 0.2500 0.7500 0.7563; neighbours 2 V at 1.95 Å, 4 Li at 2.06–2.09 Å
O ×2 at 0.2500 0.7500 0.0717; neighbours 4 V at 2.04 Å, 2 Li at 2.26 Å
F ×2 at 0.2500 0.7500 0.4220; neighbours 6 Li at 1.95–2.04 Å
Volume 51.5 Å³ per formula unit, formation energy -377 kcal/mol

---

### MgTaN2
Space group I4_1/amd (No. 141), 16 atoms in the conventional cell, origin choice 2
Cell: a = 4.284 Å, c = 8.825 Å
Mg ×4 at 0.5000 0.7500 0.8750; neighbours 6 N at 2.14–2.19 Å
Ta ×4 at 0.5000 0.7500 0.3750; neighbours 6 N at 2.14–2.22 Å
N ×8 at 0.5000 0.7500 0.1235; neighbours 3 Mg at 2.14–2.19 Å, 3 Ta at 2.14–2.22 Å
Volume 40.5 Å³ per formula unit, formation energy -112 kcal/mol
Same arrangement of atoms: NaNdS2, CuInSe2, LiNiO2, LiInSe2